## Relaxed crystal structures (calculated, machine-learned potential, ±0.7 kcal/mol per atom)

### TiF6
Space group P1 (No. 1), 14 atoms in the conventional cell
Cell: a = 3.075 Å, b = 4.874 Å, c = 14.246 Å, α = 89.83 °, β = 89.63 °, γ = 71.90 °
Ti ×1 at 0.9855 0.9362 0.9991; neighbours 6 F at 1.76–2.06 Å
Ti ×1 at 0.9255 0.0625 0.4993; neighbours 6 F at 1.76–2.06 Å
F ×1 at 0.1854 0.4975 0.7796
F ×1 at 0.9222 0.2678 0.2231
F ×1 at 0.4029 0.1778 0.0348; neighbours 2 Ti at 1.88–2.06 Å
F ×1 at 0.1891 0.7350 0.7234
F ×1 at 0.6412 0.6954 0.9635; neighbours 2 Ti at 1.88–2.05 Å
F ×1 at 0.6830 0.5045 0.2794
F ×1 at 0.9253 0.2189 0.6103; neighbours 1 Ti at 1.76 Å
F ×1 at 0.3447 0.3029 0.4633; neighbours 2 Ti at 1.88–2.06 Å
F ×1 at 0.0890 0.8999 0.3893; neighbours 1 Ti at 1.76 Å
F ×1 at 0.5812 0.8213 0.5356; neighbours 2 Ti at 1.88–2.06 Å
F ×1 at 0.9883 0.0983 0.8889; neighbours 1 Ti at 1.76 Å
F ×1 at 0.1366 0.7821 0.1106; neighbours 1 Ti at 1.76 Å
Volume 101.5 Å³ per formula unit, formation energy -382 kcal/mol

---

### Mg2Te3O8
Space group C2/c (No. 15), 52 atoms in the conventional cell
Cell: a = 12.547 Å, b = 5.200 Å, c = 11.557 Å, β = 98.58 °
Mg ×8 at 0.2318 0.8080 0.3527; neighbours 6 O at 2.02–2.25 Å
Te ×4 at 0.0000 0.1600 0.2500; neighbours 4 O at 1.86–2.09 Å
Te ×8 at 0.3637 0.3130 0.4430; neighbours 4 O at 1.86–2.32 Å
O ×8 at 0.2370 0.4908 0.4732; neighbours 2 Te at 1.92–2.32 Å, 2 Mg at 2.15–2.25 Å
O ×8 at 0.3859 0.6334 0.3636; neighbours 2 Te at 1.94–2.09 Å, 1 Mg at 2.12 Å
O ×8 at 0.4201 0.4344 0.1465; neighbours 1 Te at 1.86 Å, 1 Mg at 2.02 Å
O ×8 at 0.3005 0.1446 0.3076; neighbours 1 Te at 1.86 Å, 2 Mg at 2.02–2.05 Å
Volume 186.4 Å³ per formula unit, formation energy -549 kcal/mol

---

### Li9Co5Mn2O16
Space group P-1 (No. 2), 32 atoms in the conventional cell
Cell: a = 4.851 Å, b = 4.963 Å, c = 10.997 Å, α = 80.66 °, β = 85.48 °, γ = 80.08 °
Li ×2 at 0.7439 0.1901 0.8001; neighbours 6 O at 1.90–2.24 Å
Li ×2 at 0.2579 0.0612 0.9336; neighbours 6 O at 2.03–2.11 Å
Li ×2 at 0.2650 0.3019 0.6667; neighbours 6 O at 1.95–2.33 Å
Li ×2 at 0.7392 0.4348 0.5542; neighbours 6 O at 1.97–2.24 Å
Li ×1 at 0.5000 0.0000 0.5000; neighbours 6 O at 2.02–2.04 Å
Mn ×2 at 0.0001 0.6258 0.8708; neighbours 6 O at 1.86–1.97 Å
Co ×1 at 0.5000 0.5000 0.0000; neighbours 6 O at 1.91 Å
Co ×2 at 0.5001 0.2520 0.2525; neighbours 6 O at 1.86–1.99 Å
Co ×2 at 1.0000 0.1258 0.3780; neighbours 6 O at 1.87–1.99 Å
O ×2 at 0.1279 0.9382 0.7812; neighbours 1 Mn at 1.87 Å, 2 Co at 1.92–1.99 Å, 3 Li at 2.05–2.20 Å
O ×2 at 0.6328 0.8148 0.9049; neighbours 1 Mn at 1.90 Å, 2 Co at 1.91–1.99 Å, 3 Li at 2.04–2.15 Å
O ×2 at 0.6326 0.0597 0.6614; neighbours 2 Co at 1.86–1.91 Å, 4 Li at 1.90–2.16 Å
O ×2 at 0.1016 0.1969 0.5288; neighbours 2 Co at 1.87 Å, 4 Li at 1.95–2.15 Å
O ×2 at 0.6330 0.3359 0.3942; neighbours 2 Co at 1.86–1.91 Å, 4 Li at 1.95–2.05 Å
O ×2 at 0.1287 0.4499 0.2732; neighbours 1 Mn at 1.86 Å, 2 Co at 1.91–1.98 Å, 3 Li at 2.01–2.24 Å
O ×2 at 0.6334 0.5727 0.1483; neighbours 1 Mn at 1.89 Å, 2 Co at 1.91–1.98 Å, 3 Li at 2.03–2.33 Å
O ×2 at 0.1278 0.6941 0.0269; neighbours 1 Co at 1.92 Å, 2 Mn at 1.95 Å, 3 Li at 2.10–2.24 Å
Volume 257.0 Å³ per formula unit, formation energy -1384 kcal/mol